Crystal structure (calculated, ±0.7 kcal/mol per atom)

KBaCuV2ClO7
Space group Cmm2 (No. 35), 52 atoms in the conventional cell
Cell: a = 12.457 Å, b = 12.667 Å, c = 5.425 Å
K ×4 at 0.8285 0.0000 0.1656; neighbours 8 O at 2.84–3.22 Å, 2 Cl at 3.40 Å
Ba ×4 at 0.0000 0.3252 0.1608; neighbours 8 O at 2.72–3.17 Å, 2 Cl at 3.35 Å
V ×4 at 0.6326 0.0000 0.6988; neighbours 4 O at 1.67–1.83 Å
V ×4 at 0.0000 0.1327 0.7005; neighbours 4 O at 1.66–1.80 Å
Cu ×4 at 0.7500 0.2500 0.7802; neighbours 4 O at 1.93 Å, 2 Cl at 2.56–2.86 Å
Cl ×4 at 0.7500 0.2500 0.3081; neighbours 2 Cu at 2.56–2.86 Å, 2 Ba at 3.35 Å, 2 K at 3.40 Å
O ×4 at 0.6189 0.0000 0.3923; neighbours 1 V at 1.67 Å, 1 K at 2.89 Å, 2 Ba at 2.95 Å
O ×4 at 0.0000 0.1348 0.3948; neighbours 1 V at 1.66 Å, 1 Ba at 2.72 Å, 2 K at 3.00 Å
O ×8 at 0.6931 0.1079 0.8140; neighbours 1 V at 1.68 Å, 1 Cu at 1.94 Å, 1 K at 2.89 Å, 1 Ba at 3.17 Å
O ×8 at 0.1061 0.1972 0.8240; neighbours 1 V at 1.69 Å, 1 Cu at 1.93 Å, 1 Ba at 2.78 Å, 1 K at 3.22 Å
O ×2 at 0.0000 0.5000 0.8436; neighbours 2 V at 1.83 Å, 2 Ba at 2.80 Å
O ×2 at 0.0000 0.0000 0.8199; neighbours 2 V at 1.80 Å, 2 K at 2.84 Å
Volume 214.0 Å³ per formula unit, formation energy -709 kcal/mol